Relaxed crystal structure (computed, ±0.03 eV/atom)

### Li4Cu3Fe3Te2O16
Space group P1 (No. 1), 28 atoms in the conventional cell
Cell: a = 5.829 Å, b = 5.837 Å, c = 9.655 Å, α = 87.72 °, β = 89.43 °, γ = 61.29 °
Li ×1 at 0.6738 0.6744 0.0856; neighbours 4 O at 1.91–2.00 Å
Li ×1 at 0.0069 0.0085 0.0178; neighbours 4 O at 1.82–2.07 Å
Li ×1 at 0.0041 0.9781 0.5203; neighbours 4 O at 1.83–2.21 Å
Li ×1 at 0.3237 0.3195 0.5878; neighbours 4 O at 1.93–2.00 Å
Fe ×1 at 0.8390 0.3387 0.7856; neighbours 6 O at 1.96–2.06 Å
Fe ×1 at 0.1643 0.1790 0.2863; neighbours 6 O at 1.90–2.13 Å
Fe ×1 at 0.6585 0.1738 0.2889; neighbours 6 O at 1.92–2.11 Å
Cu ×1 at 0.3398 0.8181 0.7895; neighbours 6 O at 1.82–2.40 Å
Cu ×1 at 0.8230 0.8372 0.7905; neighbours 6 O at 1.89–2.24 Å
Cu ×1 at 0.1742 0.6610 0.2903; neighbours 6 O at 1.90–2.31 Å
Te ×1 at 0.6553 0.6590 0.5170; neighbours 6 O at 1.89–1.98 Å
Te ×1 at 0.3446 0.3437 0.0165; neighbours 6 O at 1.90–1.96 Å
O ×1 at 0.3342 0.8252 0.4106; neighbours 1 Te at 1.93 Å, 1 Li at 2.00 Å, 1 Cu at 2.03 Å, 1 Fe at 2.13 Å
O ×1 at 0.4813 0.9433 0.6491; neighbours 2 Cu at 1.88–2.24 Å, 1 Te at 1.98 Å, 1 Li at 2.00 Å
O ×1 at 0.6531 0.6683 0.8813; neighbours 2 Cu at 1.82–1.89 Å, 1 Fe at 1.96 Å, 1 Li at 1.98 Å
O ×1 at 0.0162 0.9907 0.7088; neighbours 2 Cu at 1.82–1.89 Å, 1 Li at 1.83 Å, 1 Fe at 1.96 Å
O ×1 at 0.9984 0.0022 0.2064; neighbours 1 Li at 1.82 Å, 1 Cu at 1.90 Å, 2 Fe at 1.91–1.92 Å
O ×1 at 0.7961 0.8506 0.4197; neighbours 1 Te at 1.89 Å, 1 Li at 1.98 Å, 1 Fe at 2.04 Å, 1 Cu at 2.31 Å
O ×1 at 0.5486 0.4607 0.6371; neighbours 1 Te at 1.91 Å, 1 Li at 1.93 Å, 1 Fe at 2.06 Å, 1 Cu at 2.40 Å
O ×1 at 0.9555 0.5224 0.6424; neighbours 1 Te at 1.95 Å, 1 Li at 1.97 Å, 1 Fe at 2.02 Å, 1 Cu at 2.20 Å
O ×1 at 0.1885 0.6788 0.9166; neighbours 2 Cu at 1.88–2.22 Å, 1 Te at 1.93 Å, 1 Li at 1.99 Å
O ×1 at 0.8250 0.3548 0.4006; neighbours 1 Te at 1.96 Å, 2 Fe at 2.07 Å, 1 Li at 2.21 Å
O ×1 at 0.0504 0.4902 0.1455; neighbours 1 Te at 1.96 Å, 1 Li at 2.00 Å, 1 Fe at 2.06 Å, 1 Cu at 2.07 Å
O ×1 at 0.5199 0.4600 0.1398; neighbours 1 Li at 1.91 Å, 1 Te at 1.92 Å, 1 Fe at 2.01 Å, 1 Cu at 2.31 Å
O ×1 at 0.3340 0.3285 0.3882; neighbours 2 Fe at 1.90–1.92 Å, 1 Cu at 1.91 Å, 1 Li at 1.93 Å
O ×1 at 0.1583 0.2143 0.9132; neighbours 1 Te at 1.90 Å, 1 Li at 2.04 Å, 1 Fe at 2.05 Å, 1 Cu at 2.40 Å
O ×1 at 0.4756 0.0419 0.1484; neighbours 1 Te at 1.96 Å, 1 Li at 2.00 Å, 2 Fe at 2.08–2.11 Å
O ×1 at 0.6574 0.1772 0.9083; neighbours 1 Te at 1.92 Å, 1 Fe at 2.06 Å, 1 Li at 2.07 Å, 1 Cu at 2.12 Å
Volume 287.8 Å³ per formula unit, formation energy -1.499 eV/atom